Crystal structures (calculated, ±0.03 eV per atom)

Li2NiP4O12
Space group P2_1/c (No. 14), 76 atoms in the conventional cell
Cell: a = 7.364 Å, b = 12.343 Å, c = 11.835 Å, β = 114.25 °
Li ×4 at 0.3848 0.0528 0.5578
Li ×4 at 0.2505 0.7543 0.2613
Ni ×4 at 0.7537 0.1557 0.9896
P ×4 at 0.5755 0.8315 0.6723
P ×4 at 0.4358 0.4205 0.5968
P ×4 at 0.1181 0.3215 0.1811
P ×4 at 0.9411 0.9335 0.1222
O ×4 at 0.7567 0.6489 0.8845
O ×4 at 0.6059 0.3470 0.6119
O ×4 at 0.5563 0.9117 0.5747
O ×4 at 0.6304 0.8974 0.7948
O ×4 at 0.2300 0.2387 0.2943
O ×4 at 0.1138 0.8617 0.1392
O ×4 at 0.4567 0.5398 0.5961
O ×4 at 0.3985 0.7620 0.6500
O ×4 at 0.2479 0.3781 0.4818
O ×4 at 0.9531 0.0501 0.0983
O ×4 at 0.1023 0.4250 0.2573
O ×4 at 0.0879 0.7786 0.3874
Volume 245.2 Å³ per formula unit, formation energy -45.22 eV per formula unit

Li4Ni3SbP4O16
Space group Pm (No. 6), 28 atoms in the conventional cell
Cell: a = 4.687 Å, b = 6.174 Å, c = 10.246 Å, β = 92.44 °
Li ×2 at 0.9803 0.2495 0.0176
Li ×2 at 0.5044 0.7297 0.4881
Ni ×1 at 0.0209 0.5000 0.2731
Ni ×1 at 0.4118 0.5000 0.7976
Ni ×1 at 0.5202 0.0000 0.2251
Sb ×1 at 0.9740 0.0000 0.7135
P ×1 at 0.0931 0.0000 0.3991
P ×1 at 0.4232 0.0000 0.9221
P ×1 at 0.5705 0.5000 0.1029
P ×1 at 0.9342 0.5000 0.5718
O ×1 at 0.2218 0.0000 0.5443
O ×2 at 0.2277 0.1990 0.3337
O ×1 at 0.2579 0.5000 0.5820
O ×1 at 0.2447 0.5000 0.1076
O ×2 at 0.3010 0.1916 0.8372
O ×1 at 0.2808 0.0000 0.0547
O ×1 at 0.6779 0.5000 0.9646
O ×2 at 0.7104 0.6998 0.1742
O ×1 at 0.7437 0.0000 0.9417
O ×1 at 0.7698 0.0000 0.3964
O ×2 at 0.8034 0.6999 0.6354
O ×1 at 0.8012 0.5000 0.4315
Volume 296.2 Å³ per formula unit, formation energy -61.04 eV per formula unit

Li2NiSnP2O8
Space group P2_1 (No. 4), 28 atoms in the conventional cell
Cell: a = 4.715 Å, b = 6.032 Å, c = 11.603 Å, β = 93.34 °
Li ×2 at 0.0017 0.0065 0.9992
Li ×2 at 0.6328 0.9487 0.4432
Ni ×2 at 0.4132 0.2562 0.8062
Sn ×2 at 0.9518 0.7571 0.7291
P ×2 at 0.4032 0.7536 0.9230
P ×2 at 0.8029 0.2504 0.6453
O ×2 at 0.6784 0.2569 0.9514
O ×2 at 0.7220 0.7510 0.9060
O ×2 at 0.2484 0.9575 0.8649
O ×2 at 0.2461 0.5492 0.8671
O ×2 at 0.6510 0.4558 0.6978
O ×2 at 0.6923 0.0602 0.7218
O ×2 at 0.1248 0.2725 0.6606
O ×2 at 0.3081 0.7244 0.4788
Volume 164.7 Å³ per formula unit, formation energy -31.46 eV per formula unit

Li2NiSn3P6O24
Space group R3 (No. 146), 108 atoms in the conventional cell
Cell: a = 8.265 Å, c = 22.011 Å
Li ×3 at 0.6667 0.3333 0.2997
Li ×3 at 0.3333 0.6667 0.1580
Ni ×3 at 0.6667 0.3333 0.1832
Sn ×3 at 0.0000 0.0000 0.1473
Sn ×3 at 0.3333 0.6667 0.0231
Sn ×3 at 0.3333 0.6667 0.3094
P ×9 at 0.6592 0.6107 0.0870
P ×9 at 0.3016 0.2915 0.2488
O ×9 at 0.9744 0.7809 0.3093
O ×9 at 0.8577 0.7718 0.0953
O ×9 at 0.5200 0.6823 0.0876
O ×9 at 0.5824 0.4635 0.1386
O ×9 at 0.1562 0.2243 0.1988
O ×9 at 0.4631 0.2509 0.2385
O ×9 at 0.3788 0.5021 0.2529
O ×9 at 0.8751 0.3487 0.0254
Volume 434.1 Å³ per formula unit, formation energy -80.28 eV per formula unit

Li4Ni5P6TeO24
Space group P1 (No. 1), 40 atoms in the conventional cell
Cell: a = 8.157 Å, b = 8.226 Å, c = 8.235 Å, α = 64.94 °, β = 65.14 °, γ = 65.17 °
Li ×1 at 0.7362 0.1401 0.3568
Li ×1 at 0.2925 0.8488 0.6215
Li ×1 at 0.6151 0.2952 0.8477
Li ×1 at 0.8560 0.6191 0.3037
Ni ×1 at 0.0068 0.0008 0.9990
Ni ×1 at 0.3531 0.3537 0.3489
Ni ×1 at 0.4936 0.5005 0.4984
Ni ×1 at 0.1390 0.1447 0.1430
Ni ×1 at 0.6522 0.6538 0.6542
Te ×1 at 0.8453 0.8405 0.8458
P ×1 at 0.0778 0.7480 0.4330
P ×1 at 0.4315 0.0747 0.7522
P ×1 at 0.7501 0.4374 0.0712
P ×1 at 0.2477 0.5457 0.9434
P ×1 at 0.5533 0.9447 0.2489
P ×1 at 0.9357 0.2412 0.5465
O ×1 at 0.4969 0.9060 0.6839
O ×1 at 0.6820 0.5012 0.9042
O ×1 at 0.9073 0.6792 0.4983
O ×1 at 0.0651 0.9029 0.2460
O ×1 at 0.0759 0.8228 0.5785
O ×1 at 0.2643 0.5931 0.4138
O ×1 at 0.2388 0.0771 0.8981
O ×1 at 0.4290 0.2559 0.5876
O ×1 at 0.1813 0.3921 0.9670
O ×1 at 0.5991 0.4153 0.2626
O ×1 at 0.0889 0.7546 0.9146
O ×1 at 0.3853 0.9863 0.1945
O ×1 at 0.5757 0.0690 0.8332
O ×1 at 0.8914 0.2397 0.0789
O ×1 at 0.4043 0.5752 0.7500
O ×1 at 0.8297 0.5796 0.0693
O ×1 at 0.5785 0.7509 0.4034
O ×1 at 0.7573 0.9135 0.0860
O ×1 at 0.7493 0.4044 0.5784
O ×1 at 0.9319 0.1731 0.4058
O ×1 at 0.9170 0.0863 0.7539
O ×1 at 0.1116 0.2876 0.4952
O ×1 at 0.3029 0.5222 0.1041
O ×1 at 0.5507 0.0999 0.3015
Volume 434.0 Å³ per formula unit, formation energy -83.84 eV per formula unit

Li4Ni5TiP6O24
Space group P1 (No. 1), 40 atoms in the conventional cell
Cell: a = 8.243 Å, b = 8.276 Å, c = 8.396 Å, α = 61.41 °, β = 61.22 °, γ = 62.47 °
Li ×1 at 0.7396 0.1498 0.3666
Li ×1 at 0.2671 0.9004 0.6148
Li ×1 at 0.5924 0.2654 0.8950
Li ×1 at 0.9094 0.6098 0.2850
Ti ×1 at 0.8579 0.8418 0.8488
Ni ×1 at 0.0194 0.9943 0.0070
Ni ×1 at 0.3637 0.3555 0.3501
Ni ×1 at 0.4930 0.5043 0.4971
Ni ×1 at 0.1449 0.1554 0.1464
Ni ×1 at 0.6336 0.6401 0.6535
P ×1 at 0.0633 0.7412 0.4492
P ×1 at 0.4471 0.0428 0.7488
P ×1 at 0.7516 0.4336 0.0382
P ×1 at 0.2395 0.5599 0.9700
P ×1 at 0.5575 0.9619 0.2431
P ×1 at 0.9336 0.2458 0.5410
O ×1 at 0.4577 0.8896 0.6922
O ×1 at 0.6817 0.4470 0.8957
O ×1 at 0.8886 0.6941 0.4862
O ×1 at 0.1009 0.8926 0.2483
O ×1 at 0.0225 0.8199 0.6060
O ×1 at 0.2415 0.5656 0.4679
O ×1 at 0.2487 0.0952 0.8954
O ×1 at 0.4885 0.2237 0.5782
O ×1 at 0.1104 0.4328 0.0758
O ×1 at 0.6027 0.4511 0.2336
O ×1 at 0.1111 0.7779 0.8946
O ×1 at 0.4244 0.0777 0.1246
O ×1 at 0.6163 0.9585 0.8281
O ×1 at 0.9010 0.2336 0.0810
O ×1 at 0.4023 0.5170 0.7846
O ×1 at 0.8385 0.6015 0.9459
O ×1 at 0.4960 0.7878 0.4163
O ×1 at 0.7710 0.8743 0.1145
O ×1 at 0.7616 0.4378 0.5245
O ×1 at 0.9425 0.1674 0.4071
O ×1 at 0.8740 0.1133 0.7578
O ×1 at 0.1268 0.2617 0.4968
O ×1 at 0.3073 0.5555 0.1092
O ×1 at 0.5704 0.0995 0.3039
Volume 420.4 Å³ per formula unit, formation energy -91.78 eV per formula unit